## Relaxed crystal structures (computed, ±3 kJ/mol per atom)

PrS2
Space group C2/m (No. 12), 12 atoms in the conventional cell
Cell: a = 6.589 Å, b = 5.335 Å, c = 7.755 Å, β = 93.17 °
Pr ×4 at 0.2879 0.5000 0.2710
S ×4 at 0.7209 0.5000 0.3652
S ×4 at 0.5000 0.1959 0.0000
Volume 68.1 Å³ per formula unit, formation energy −572 kJ/mol

---

PrS2
Space group P2_1/c (No. 14), 12 atoms in the conventional cell
Cell: a = 8.016 Å, b = 4.023 Å, c = 7.995 Å, β = 90.04 °
Pr ×4 at 0.2235 0.7872 0.6299
S ×4 at 0.1342 0.2613 0.8748
S ×4 at 0.4975 0.1568 0.1073
Volume 64.5 Å³ per formula unit, formation energy −602 kJ/mol


## Relaxed crystal structure

### Pr2S3
Space group Pnma (No. 62), 20 atoms in the conventional cell
Cell: a = 7.419 Å, b = 4.034 Å, c = 15.485 Å
Pr ×4 at 0.7650 0.7500 0.0441; neighbours 7 S at 2.82–2.98 Å
Pr ×4 at 0.6416 0.7500 0.7956; neighbours 8 S at 2.81–3.09 Å
S ×4 at 0.6474 0.7500 0.2197; neighbours 5 Pr at 2.81–2.95 Å
S ×4 at 0.8733 0.7500 0.4328; neighbours 5 Pr at 2.84–2.93 Å
S ×4 at 0.9921 0.2500 0.1095; neighbours 5 Pr at 2.82–3.09 Å
Volume 115.9 Å³ per formula unit, formation energy -1171 kJ/mol